Relaxed crystal structures (calculated, ±0.03 eV per atom)

Li7Ni13O24
Space group P-1 (No. 2), 44 atoms in the conventional cell
Cell: a = 7.532 Å, b = 7.542 Å, c = 8.515 Å, α = 106.40 °, β = 105.57 °, γ = 110.63 °
Li ×2 at 0.3333 0.3291 0.0051; neighbours 6 O at 2.05–2.20 Å
Li ×2 at 0.2498 0.4975 0.7474; neighbours 6 O at 1.99–2.16 Å
Li ×2 at 0.1576 0.6607 0.4962; neighbours 6 O at 2.00–2.25 Å
Li ×1 at 0.0000 0.0000 0.0000; neighbours 6 O at 2.08–2.19 Å
Ni ×2 at 0.2912 0.9091 0.8737; neighbours 6 O at 1.87–2.07 Å
Ni ×2 at 0.2074 0.0864 0.6301; neighbours 6 O at 1.87–2.04 Å
Ni ×2 at 0.1267 0.2490 0.3729; neighbours 6 O at 1.87–2.03 Å
Ni ×2 at 0.3745 0.7532 0.1263; neighbours 6 O at 1.84–1.90 Å
Ni ×2 at 0.0391 0.4216 0.1272; neighbours 6 O at 1.86–2.09 Å
Ni ×1 at 0.5000 0.0000 0.5000; neighbours 6 O at 1.99–2.09 Å
Ni ×2 at 0.5394 0.4158 0.6267; neighbours 6 O at 1.87–2.02 Å
O ×2 at 0.3247 0.1440 0.4714; neighbours 4 Ni at 1.87–2.02 Å
O ×2 at 0.2210 0.3177 0.2018; neighbours 3 Ni at 1.86–1.95 Å, 2 Li at 2.08–2.19 Å
O ×2 at 0.3471 0.5090 0.5481; neighbours 3 Ni at 1.87–2.02 Å, 2 Li at 2.03–2.15 Å
O ×2 at 0.1957 0.8602 0.0470; neighbours 3 Ni at 1.87–2.00 Å, 1 Li at 2.11 Å
O ×2 at 0.2940 0.7098 0.3109; neighbours 4 Ni at 1.88–2.09 Å, 1 Li at 2.15 Å
O ×2 at 0.9643 0.8005 0.4523; neighbours 3 Ni at 1.87–2.04 Å, 2 Li at 2.09 Å
O ×2 at 0.1070 0.0130 0.8003; neighbours 3 Ni at 1.87–1.93 Å, 2 Li at 2.08–2.20 Å
O ×2 at 0.9422 0.3793 0.3029; neighbours 3 Ni at 1.89–2.03 Å, 3 Li at 1.99–2.10 Å
O ×2 at 0.1553 0.4904 0.9649; neighbours 3 Ni at 1.87–1.92 Å, 2 Li at 2.13–2.16 Å
O ×2 at 0.6030 0.0154 0.2976; neighbours 4 Ni at 1.89–2.09 Å, 1 Li at 2.25 Å
O ×2 at 0.4642 0.7977 0.9531; neighbours 3 Ni at 1.84–2.07 Å, 2 Li at 2.07–2.11 Å
O ×2 at 0.5500 0.6346 0.1811; neighbours 3 Ni at 1.87–2.04 Å, 3 Li at 2.05–2.13 Å
Volume 396.1 Å³ per formula unit, formation energy −58.06 eV per formula unit

Li6NiO4
Space group Cmm2 (No. 35), 88 atoms in the conventional cell
Cell: a = 12.907 Å, b = 13.064 Å, c = 4.572 Å
Li ×4 at 0.0000 0.7525 0.6999; neighbours 4 O at 1.89–1.95 Å
Li ×4 at 0.0000 0.7528 0.1996; neighbours 4 O at 1.88–1.95 Å
Li ×4 at 0.2471 0.5000 0.3018; neighbours 4 O at 1.87–1.93 Å
Li ×4 at 0.2474 0.5000 0.8020; neighbours 4 O at 1.87–1.95 Å
Li ×8 at 0.3602 0.1417 0.7490; neighbours 4 O at 1.96–2.09 Å
Li ×8 at 0.8573 0.1392 0.7475; neighbours 4 O at 1.96–2.09 Å
Li ×8 at 0.1110 0.8927 0.2474; neighbours 4 O at 1.96–2.09 Å
Li ×8 at 0.1080 0.3896 0.2535; neighbours 4 O at 1.96–2.08 Å
Ni ×2 at 0.5000 0.0000 0.7671; neighbours 4 O at 1.96–1.98 Å
Ni ×4 at 0.2500 0.2500 0.2399; neighbours 4 O at 1.97 Å
Ni ×2 at 0.0000 0.0000 0.7408; neighbours 4 O at 1.97 Å
O ×4 at 0.5000 0.1355 0.9595; neighbours 6 Li at 1.88–2.05 Å, 1 Ni at 1.98 Å
O ×4 at 0.0000 0.1293 0.9615; neighbours 6 Li at 1.89–2.09 Å, 1 Ni at 1.97 Å
O ×8 at 0.1193 0.7514 0.4617; neighbours 6 Li at 1.89–2.09 Å, 1 Ni at 1.97 Å
O ×8 at 0.2485 0.3836 0.0415; neighbours 6 Li at 1.87–2.06 Å, 1 Ni at 1.97 Å
O ×4 at 0.1286 0.5000 0.5393; neighbours 6 Li at 1.88–2.09 Å, 1 Ni at 1.96 Å
O ×4 at 0.1351 0.0000 0.5412; neighbours 6 Li at 1.87–2.05 Å, 1 Ni at 1.97 Å
Volume 96.4 Å³ per formula unit, formation energy −20.75 eV per formula unit

Li5NiO4
Space group Pbca (No. 61), 80 atoms in the conventional cell
Cell: a = 8.994 Å, b = 9.102 Å, c = 9.076 Å
Li ×8 at 0.8568 0.8909 0.8881; neighbours 4 O at 1.90–2.01 Å
Li ×8 at 0.1599 0.8815 0.3909; neighbours 4 O at 1.91–2.09 Å
Li ×8 at 0.6251 0.8799 0.6471; neighbours 4 O at 1.94–1.98 Å
Li ×8 at 0.8948 0.8529 0.6241; neighbours 4 O at 1.93–2.02 Å
Li ×8 at 0.6038 0.8441 0.3816; neighbours 4 O at 1.90–2.02 Å
Ni ×8 at 0.8811 0.8837 0.3531; neighbours 4 O at 1.82–1.89 Å
O ×8 at 0.5148 0.9948 0.2491; neighbours 1 Ni at 1.82 Å, 5 Li at 1.94–2.09 Å
O ×8 at 0.7545 0.9656 0.4929; neighbours 1 Ni at 1.86 Å, 5 Li at 1.90–2.02 Å
O ×8 at 0.9990 0.7549 0.4668; neighbours 1 Ni at 1.89 Å, 5 Li at 1.90–1.98 Å
O ×8 at 0.7599 0.7539 0.2517; neighbours 1 Ni at 1.85 Å, 5 Li at 1.94–2.01 Å
Volume 92.9 Å³ per formula unit, formation energy −18.18 eV per formula unit


Relaxed crystal structure (±0.03 eV/atom)

Li4Ni5O9
Space group P-1 (No. 2), 36 atoms in the conventional cell
Cell: a = 6.449 Å, b = 7.520 Å, c = 7.585 Å, α = 65.27 °, β = 85.26 °, γ = 64.95 °
Li ×2; neighbours 6 O at 2.02–2.17 Å
Li ×2; neighbours 6 O at 1.99–2.25 Å
Li ×2; neighbours 6 O at 1.97–2.25 Å
Li ×2; neighbours 6 O at 1.99–2.22 Å
Ni ×2; neighbours 6 O at 1.87–2.08 Å
Ni ×1; neighbours 6 O at 2.01–2.11 Å
Ni ×1; neighbours 6 O at 2.02–2.06 Å
Ni ×2; neighbours 6 O at 1.89–2.10 Å
Ni ×2; neighbours 6 O at 1.88–1.91 Å
Ni ×2; neighbours 6 O at 2.01–2.06 Å
O ×2; neighbours 3 Ni at 1.90–2.06 Å, 3 Li at 2.05–2.22 Å
O ×2; neighbours 4 Ni at 1.87–2.10 Å, 2 Li at 2.02–2.17 Å
O ×2; neighbours 3 Ni at 1.91–1.94 Å, 3 Li at 2.16–2.25 Å
O ×2; neighbours 3 Ni at 1.89–2.03 Å, 3 Li at 2.03–2.17 Å
O ×2; neighbours 3 Ni at 1.89–2.05 Å, 3 Li at 1.99–2.16 Å
O ×2; neighbours 4 Ni at 1.89–2.09 Å, 2 Li at 2.01–2.25 Å
O ×2; neighbours 3 Ni at 1.88–2.03 Å, 3 Li at 2.07–2.12 Å
O ×2; neighbours 3 Ni at 1.88–2.05 Å, 3 Li at 1.97–2.22 Å
O ×2; neighbours 4 Ni at 1.90–2.11 Å, 2 Li at 2.02 Å
Volume 150.3 Å³ per formula unit, formation energy -1.517 eV/atom